# Polymorphs of CaFeGe2O6 (computed, from a machine-learned potential, ±7 meV/atom)

a) C2/c, 119.7 Å³ per formula unit, energy above the lowest 0 meV/atom; a = 10.144 Å, b = 8.995 Å, c = 5.408 Å, β = 104.0 °
   Ca: 8 O at 2.35–2.72 Å
   Fe: 6 O at 2.08–2.15 Å
   Ge: 4 O at 1.71–1.81 Å
   O: 1 to 2 Ge at 1.71–1.81 Å, 1 to 2 Ca at 2.35–2.72 Å, 0 to 2 Fe at 2.08–2.15 Å

b) P2_1/c, 119.7 Å³ per formula unit, energy above the lowest 0 meV/atom; a = 10.149 Å, b = 8.987 Å, c = 5.411 Å, β = 104.0 °
   Ca: 8 O at 2.35–2.72 Å
   Fe: 6 O at 2.06–2.18 Å
   Ge: 4 O at 1.71–1.81 Å
   O: 1 to 2 Ge at 1.71–1.81 Å, 1 to 2 Ca at 2.35–2.72 Å, 0 to 2 Fe at 2.06–2.18 Å